Isostructural Na2LAsF6, L = Cu, Ag and Au, Fm-3m (No. 225) (calculated, ±0.03 eV/atom)

Na2CuAsF6: a 8.331 Å; volume per formula unit 144.6 Å³; energy of formation -2.083 eV/atom. Na2AgAsF6: a 8.705 Å; volume per formula unit 164.9 Å³; energy of formation -2.031 eV/atom. Na2AuAsF6: a 8.809 Å; volume per formula unit 170.9 Å³; energy of formation -1.785 eV/atom.

---

Isostructural KNaJNbO5, J = La, Pr, Nd, Sm, Eu and Gd, P4/nmm (No. 129) (±3 kJ/mol per atom)

- KNaLaNbO5: a 5.777 Å, c 8.230 Å, volume per formula unit 137.3 Å³, formation energy from the elements -2552 kJ/mol
- KNaPrNbO5: a 5.716 Å, c 8.207 Å, volume per formula unit 134.1 Å³, formation energy from the elements -2544 kJ/mol
- KNaNdNbO5: a 5.698 Å, c 8.198 Å, volume per formula unit 133.1 Å³, formation energy from the elements -2547 kJ/mol
- KNaSmNbO5: a 5.665 Å, c 8.186 Å, volume per formula unit 131.3 Å³, formation energy from the elements -2545 kJ/mol
- KNaEuNbO5: a 5.650 Å, c 8.190 Å, volume per formula unit 130.7 Å³, formation energy from the elements -2457 kJ/mol
- KNaGdNbO5: a 5.636 Å, c 8.184 Å, volume per formula unit 130.0 Å³, formation energy from the elements -2544 kJ/mol

---

Isostructural NaZMg14, Z = Ca, Sr and Ba, Amm2 (No. 38) (±0.05 eV per atom)

- NaCaMg14: a 10.529 Å, b 6.481 Å, c 11.424 Å, volume per formula unit 389.8 Å³, formation energy 0.64 eV per formula unit
- NaSrMg14: a 10.606 Å, b 6.473 Å, c 11.652 Å, volume per formula unit 399.9 Å³, formation energy 1.02 eV per formula unit
- NaBaMg14: a 10.695 Å, b 6.427 Å, c 11.870 Å, volume per formula unit 408.0 Å³, formation energy 1.33 eV per formula unit

---

Isostructural KNi4ZO12, Z = Pr, Nd, Sm and Eu, Pm (No. 6) (±3 kJ/mol per atom)

compound	a (Å)	b (Å)	c (Å)	β (°)	volume per formula unit (Å³)	Z–O distance (Å)	formation energy (kJ/mol)
KNi4PrO12	5.192	7.181	5.203	92.7	193.8	2.25	-1369
KNi4NdO12	5.200	7.247	5.214	92.8	196.3	2.33	-1309
KNi4SmO12	5.194	7.224	5.229	93.2	195.9	2.33	-1310
KNi4EuO12	5.189	7.207	5.239	93.7	195.5	2.32	-1204